# Relaxed crystal structures (computed, ±0.05 eV/atom)

### Dy3Co6Sn5
Space group Immm (No. 71), 28 atoms in the conventional cell
Cell: a = 4.281 Å, b = 9.580 Å, c = 12.291 Å
Dy ×4 at 0.0000 0.0000 0.3163; neighbours 8 Co at 2.96–3.66 Å, 8 Sn at 3.11–3.28 Å, 4 Dy at 3.89–4.52 Å
Dy ×2 at 0.0000 0.0000 0.0000; neighbours 8 Co at 2.94–3.59 Å, 8 Sn at 3.41 Å, 4 Dy at 3.89–4.28 Å
Co ×8 at 0.5000 0.7734 0.6085; neighbours 3 Co at 2.54–2.67 Å, 4 Sn at 2.55–2.71 Å, 4 Dy at 2.94–3.66 Å
Co ×4 at 0.0000 0.1996 0.5000; neighbours 4 Co at 2.54 Å, 4 Sn at 2.58–2.87 Å, 4 Dy at 2.96–3.59 Å
Sn ×8 at 0.5000 0.1573 0.8226; neighbours 4 Co at 2.56–2.71 Å, 3 Sn at 3.01–3.31 Å, 5 Dy at 3.13–3.41 Å
Sn ×2 at 0.5000 0.0000 0.5000; neighbours 8 Co at 2.55–2.87 Å, 4 Dy at 3.11 Å
Volume 252.0 Å³ per formula unit, formation energy -0.448 eV/atom

### Dy4CoSn8
Space group Pmm2 (No. 25), 13 atoms in the conventional cell
Cell: a = 4.342 Å, b = 4.381 Å, c = 16.399 Å
Dy ×1 at 0.0000 0.0000 0.0957; neighbours 10 Sn at 3.14–3.44 Å, 1 Co at 3.47 Å, 6 Dy at 3.87–4.38 Å
Dy ×1 at 0.0000 0.5000 0.6051; neighbours 10 Sn at 3.13–3.29 Å, 6 Dy at 4.10–4.38 Å
Dy ×1 at 0.5000 0.5000 0.3931; neighbours 10 Sn at 3.25–3.68 Å, 4 Co at 3.39 Å, 6 Dy at 4.10–4.38 Å
Dy ×1 at 0.5000 0.0000 0.9007; neighbours 10 Sn at 3.13–3.40 Å, 6 Dy at 3.87–4.38 Å
Co ×1 at 0.0000 0.0000 0.3072; neighbours 5 Sn at 2.44–2.49 Å, 5 Dy at 3.39–3.47 Å
Sn ×1 at 0.0000 0.0000 0.4558; neighbours 1 Co at 2.44 Å, 2 Sn at 2.91 Å, 6 Dy at 3.25–3.29 Å
Sn ×1 at 0.0000 0.5000 0.9339; neighbours 2 Sn at 2.99 Å, 6 Dy at 3.13–3.44 Å
Sn ×1 at 0.5000 0.5000 0.0590; neighbours 2 Sn at 2.99 Å, 6 Dy at 3.14–3.40 Å
Sn ×1 at 0.5000 0.0000 0.5736; neighbours 2 Sn at 2.91 Å, 6 Dy at 3.13–3.68 Å
Sn ×1 at 0.0000 0.5000 0.2351; neighbours 2 Co at 2.49 Å, 4 Sn at 3.08 Å, 4 Dy at 3.17–3.38 Å
Sn ×1 at 0.0000 0.0000 0.7513; neighbours 4 Sn at 3.08 Å, 4 Dy at 3.25–3.27 Å
Sn ×1 at 0.5000 0.0000 0.2347; neighbours 2 Co at 2.47 Å, 4 Sn at 3.08 Å, 4 Dy at 3.15–3.40 Å
Sn ×1 at 0.5000 0.5000 0.7550; neighbours 4 Sn at 3.08 Å, 4 Dy at 3.24–3.28 Å
Volume 311.9 Å³ per formula unit, formation energy -0.662 eV/atom

### Dy7Co6Sn23
Space group P-3m1 (No. 164), 36 atoms in the conventional cell
Cell: a = 9.595 Å, c = 9.795 Å
Dy ×1 at 0.0000 0.0000 0.0000; neighbours 12 Sn at 3.33 Å, 6 Co at 3.43 Å
Dy ×6 at 0.0404 0.5202 0.6954; neighbours 10 Sn at 3.06–3.34 Å, 2 Co at 3.11 Å, 3 Dy at 3.89–4.22 Å
Co ×6 at 0.3381 0.1690 0.7998; neighbours 6 Sn at 2.57–2.74 Å, 3 Dy at 3.11–3.43 Å
Sn ×2 at 0.6667 0.3333 0.1150; neighbours 7 Sn at 2.89–3.33 Å, 3 Dy at 3.06 Å
Sn ×6 at 0.4392 0.2196 0.5432; neighbours 1 Co at 2.65 Å, 4 Dy at 3.09–3.22 Å, 4 Sn at 3.12–3.31 Å
Sn ×6 at 0.1171 0.2342 0.7237; neighbours 2 Co at 2.60 Å, 6 Sn at 2.93–3.37 Å, 3 Dy at 3.19–3.33 Å
Sn ×1 at 0.0000 0.0000 0.5000; neighbours 6 Sn at 2.93 Å
Sn ×6 at 0.3474 0.0000 0.0000; neighbours 2 Co at 2.57 Å, 7 Sn at 2.93–3.33 Å, 3 Dy at 3.33 Å
Sn ×2 at 0.6667 0.3333 0.8204; neighbours 3 Co at 2.74 Å, 4 Sn at 2.89–3.31 Å, 3 Dy at 3.34 Å
Volume 780.9 Å³ per formula unit, formation energy -0.500 eV/atom
Same arrangement of atoms: Tb7Co6Sn23, Er7Co6Sn23

### Dy6CoTe2
Space group P-62m (No. 189), 9 atoms in the conventional cell
Cell: a = 8.222 Å, c = 3.924 Å
Dy ×3 at 0.0000 0.4013 0.5000; neighbours 4 Te at 3.18 Å, 1 Co at 3.30 Å, 12 Dy at 3.48–4.34 Å
Dy ×3 at 0.0000 0.7641 0.0000; neighbours 2 Co at 2.76 Å, 2 Te at 3.22 Å, 10 Dy at 3.36–3.92 Å
Co ×1 at 0.0000 0.0000 0.5000; neighbours 9 Dy at 2.76–3.30 Å
Te ×2 at 0.3333 0.6667 0.0000; neighbours 9 Dy at 3.18–3.22 Å
Volume 229.7 Å³ per formula unit, formation energy -0.781 eV/atom
Same arrangement of atoms: Zr6CoSb2, Er6CoBi2, Hf6FeSb2, Sc6FeTe2

### DyV2Co10
Space group Immm (No. 71), 26 atoms in the conventional cell
Cell: a = 4.653 Å, b = 8.297 Å, c = 8.329 Å
Dy ×2 at 0.0000 0.0000 0.5000; neighbours 18 Co at 2.95–3.16 Å, 2 V at 3.00 Å, 2 Dy at 4.65 Å
V ×4 at 0.5000 0.8618 0.0000; neighbours 1 V at 2.29 Å, 12 Co at 2.56–2.85 Å, 1 Dy at 3.00 Å
Co ×4 at 0.5000 0.0000 0.2825; neighbours 8 Co at 2.39–2.61 Å, 2 V at 2.62 Å, 2 Dy at 2.95 Å
Co ×4 at 0.0000 0.2773 0.0000; neighbours 8 Co at 2.40–2.59 Å, 2 V at 2.60 Å, 2 Dy at 2.97 Å
Co ×8 at 0.2500 0.7500 0.7500; neighbours 8 Co at 2.33–2.55 Å, 2 V at 2.56 Å, 2 Dy at 3.16 Å
Co ×4 at 0.0000 0.0000 0.8591; neighbours 9 Co at 2.35–2.61 Å, 4 V at 2.85 Å, 1 Dy at 2.99 Å
Volume 160.8 Å³ per formula unit, formation energy -0.083 eV/atom

### ErCo3
Space group R-3m (No. 166), 36 atoms in the conventional cell
Cell: a = 4.969 Å, c = 24.134 Å
Er ×6 at 0.6667 0.3333 0.4736; neighbours 12 Co at 2.86–3.04 Å, 4 Er at 3.14–3.39 Å
Er ×3 at 0.3333 0.6667 0.6667; neighbours 18 Co at 2.87–3.17 Å, 2 Er at 3.39 Å
Co ×18 at 0.1676 0.8324 0.4150; neighbours 7 Co at 2.43–2.51 Å, 5 Er at 2.86–3.17 Å
Co ×6 at 0.0000 0.0000 0.6661; neighbours 9 Co at 2.43–2.87 Å, 3 Er at 2.87 Å
Co ×3 at 0.0000 0.0000 0.5000; neighbours 6 Co at 2.51 Å, 6 Er at 2.94 Å
Volume 57.3 Å³ per formula unit, formation energy -0.190 eV/atom
Same arrangement of atoms: TmCo3, PuNi3, TbCo3, LaRh3